Ternary sulfides from Ga2S3 and sulfides of the lanthanides (calculated, machine-learned potential, ±5 kcal/mol)

- Dy: reaction 3 Dy2S3 + Ga2S3 = 2 Dy3GaS6, reaction energy per formula unit formed -4 kcal/mol
- Ho: reaction 3 Ho2S3 + Ga2S3 = 2 Ho3GaS6, reaction energy per formula unit formed -5 kcal/mol
- Er: reaction 3 Er2S3 + Ga2S3 = 2 Er3GaS6, reaction energy per formula unit formed -5 kcal/mol